# Mixtures of solids and their lowest-energy products at 0 K (calculated, machine-learned potential)

CaSe + Nd2Se3: no products of lower energy found

3 PBr5 + 5 Pr → 3 P + 5 PrBr3
Formation energies (kJ/mol): PBr5 -191.3; Pr 0.0; P 0.0; PrBr3 -847.8.
ΔE = 3×(0.0) + 5×(-847.8) − 3×(-191.3) − 5×(0.0) ≈ -3665 ± 40 kJ/mol

Y2Se3 + Hg: no products of lower energy found

ZrSe2 + MgSe: no products of lower energy found

PbO2 + H2O: no products of lower energy found

3 PmBr3 + 2 Y → 3 PmBr2 + Y2Br3
Formation energies (kJ/mol): PmBr3 -796.3; Y 0.0; PmBr2 -585.6; Y2Br3 -853.0.
ΔE = 3×(-585.6) + 1×(-853.0) − 3×(-796.3) − 2×(0.0) ≈ -221 ± 30 kJ/mol

Li2S + Dy2S3 → 2 LiDyS2
Formation energies (kJ/mol): Li2S -447; Dy2S3 -1156; LiDyS2 -818.
ΔE = 2×(-818) − 1×(-447) − 1×(-1156) = -33 ± 18 kJ/mol

Au2O3 + Li2O → 2 LiAuO2
Formation energies (kJ/mol): Au2O3 -30.8; Li2O -601.0; LiAuO2 -375.6.
ΔE = 2×(-375.6) − 1×(-30.8) − 1×(-601.0) ≈ -119 ± 13 kJ/mol

* * *

2 SiO2 + Yb2O3 -> Yb2Si2O7   -1.02 ± 0.18 eV
2 GeI2 + Hf -> 2 Ge + HfI4   -3.29 ± 0.14 eV
2 ErCl3 + 3 Ca -> 2 Er + 3 CaCl2   -4.80 ± 0.2 eV
2 As2O3 + 3 Ti -> 4 As + 3 TiO2   -15.71 ± 0.3 eV

* * *

Mg3N2 + 2 Gd ⟶ 3 Mg + 2 GdN
Formation energies (kcal/mol): Mg3N2 −105; Gd 0; Mg 0; GdN −81.
ΔE = 3×(0) + 2×(−81) − 1×(−105) − 2×(0) = −57 ± 14 kcal/mol

3 CdI2 + 2 Pm ⟶ 3 Cd + 2 PmI3
Formation energies (kcal/mol): CdI2 −49.1; Pm 0.0; Cd 0.0; PmI3 −143.7.
ΔE = 3×(0.0) + 2×(−143.7) − 3×(−49.1) − 2×(0.0) ≈ −140 ± 5 kcal/mol

Ta2O5 + In: no products of lower energy found

* * *

PdSe + BaSe: no products of lower energy found
Ce2S3 + MgS: no products of lower energy found

* * *

Rb2Te + Ga: no products of lower energy found
SiO2 + PdO: no products of lower energy found
BF3 + Tc: no products of lower energy found
MgI2 + Ir: no products of lower energy found

* * *

2 BiBr3 + 3 Sn = 2 Bi + 3 SnBr2
Formation energies (kJ/mol): BiBr3 -261; Sn 0; Bi 0; SnBr2 -242.
ΔE = 2×(0) + 3×(-242) − 2×(-261) − 3×(0) = -204 ± 20 kJ/mol

NdF3 + HoF3: no products of lower energy found

ZrSe2 + 4 Li = Zr + 2 Li2Se
Formation energies (kJ/mol): ZrSe2 -440.3; Li 0.0; Zr 0.0; Li2Se -420.7.
ΔE = 1×(0.0) + 2×(-420.7) − 1×(-440.3) − 4×(0.0) ≈ -401 ± 30 kJ/mol

AsF3 + TaF5: no products of lower energy found

Sb2Te3 + CdTe: no products of lower energy found

BN + PmN: no products of lower energy found

3 AgF + Ce = 3 Ag + CeF3
Formation energies (kJ/mol): AgF -204; Ce 0; Ag 0; CeF3 -1710.
ΔE = 3×(0) + 1×(-1710) − 3×(-204) − 1×(0) = -1098 ± 13 kJ/mol

3 NiF2 + 2 Eu = 3 Ni + 2 EuF3
Formation energies (kJ/mol): NiF2 -660.0; Eu 0.0; Ni 0.0; EuF3 -1608.7.
ΔE = 3×(0.0) + 2×(-1608.7) − 3×(-660.0) − 2×(0.0) ≈ -1237 ± 20 kJ/mol

2 ZnBr2 + Pa = 2 Zn + PaBr4
Formation energies (kJ/mol): ZnBr2 -320; Pa 0; Zn 0; PaBr4 -818.
ΔE = 2×(0) + 1×(-818) − 2×(-320) − 1×(0) = -178 ± 13 kJ/mol

LaN + P3N5: no products of lower energy found